# Crystal structures (calculated, from a machine-learned potential, ±0.07 eV per atom)

### SmErFe4
Space group F-43m (No. 216), 24 atoms in the conventional cell
Cell: a = 7.309 Å
Sm ×4 at 0.2500 0.7500 0.7500; neighbours 12 Fe at 3.03 Å, 4 Er at 3.17 Å
Er ×4 at 0.5000 0.5000 0.5000; neighbours 12 Fe at 3.03 Å, 4 Sm at 3.17 Å
Fe ×16 at 0.1251 0.1251 0.8749; neighbours 6 Fe at 2.58 Å, 3 Er at 3.03 Å, 3 Sm at 3.03 Å
Volume 97.6 Å³ per formula unit, formation energy -0.32 eV per formula unit
Same arrangement of atoms: DyNi4Cd, LaLuAl4, UZrAl4, SmDyFe4

### Tb5Pb3
Space group P6_3/mcm (No. 193), 16 atoms in the conventional cell
Cell: a = 8.991 Å, c = 6.517 Å
Tb ×4 at 0.6667 0.3333 0.5000; neighbours 6 Pb at 3.21 Å, 8 Tb at 3.26–3.85 Å
Tb ×6 at 0.7600 0.7600 0.2500; neighbours 5 Pb at 3.09–3.54 Å, 10 Tb at 3.74–3.91 Å
Pb ×6 at 0.3938 0.3938 0.2500; neighbours 9 Tb at 3.09–3.54 Å
Volume 228.1 Å³ per formula unit, formation energy -5.96 eV per formula unit
Same arrangement of atoms: Y5Si3, Ho5Pb3, Sc5Ga3, Sm5Bi3

### PrIrP
Space group I4_1md (No. 109), 12 atoms in the conventional cell
Cell: a = 4.078 Å, c = 14.090 Å
Pr ×4 at 0.5000 0.5000 0.2501; neighbours 6 Ir at 3.07–3.13 Å, 6 P at 3.10–3.15 Å, 8 Pr at 4.07 Å
P ×4 at 0.0000 0.0000 0.3300; neighbours 3 Ir at 2.35 Å, 6 Pr at 3.10–3.15 Å
Ir ×4 at 0.0000 0.5000 0.4130; neighbours 3 P at 2.35 Å, 6 Pr at 3.07–3.13 Å
Volume 58.6 Å³ per formula unit, formation energy -3.65 eV per formula unit
Same arrangement of atoms: PrPtSi, CePtSi, LaIrP, ErAlSi

### BaCa3
Space group Fm-3m (No. 225), 16 atoms in the conventional cell
Cell: a = 9.077 Å
Ba ×4 at 0.5000 0.5000 0.0000; neighbours 14 Ca at 3.93–4.54 Å
Ca ×8 at 0.2500 0.7500 0.2500; neighbours 4 Ca at 3.93 Å, 4 Ba at 3.93 Å
Ca ×4 at 0.0000 0.0000 0.5000; neighbours 8 Ca at 3.93 Å, 6 Ba at 4.54 Å
Volume 186.9 Å³ per formula unit, formation energy 0.07 eV per formula unit
Same arrangement of atoms: Ru3Cl, NaMg3, Mg3La, Na3La

### Mg6AlFeO8
Space group P4/mmm (No. 123), 16 atoms in the conventional cell
Cell: a = 4.174 Å, c = 8.464 Å
Mg ×1 at 0.5000 0.5000 0.0000; neighbours 6 O at 2.09–2.11 Å
Mg ×1 at 0.5000 0.5000 0.5000; neighbours 6 O at 2.09–2.13 Å
Mg ×4 at 0.5000 0.0000 0.7423; neighbours 6 O at 2.05–2.18 Å
Al ×1 at 0.0000 0.0000 0.0000; neighbours 6 O at 1.80–2.09 Å
Fe ×1 at 0.0000 0.0000 0.5000; neighbours 6 O at 2.09–2.44 Å
O ×2 at 0.0000 0.0000 0.7879; neighbours 1 Al at 1.80 Å, 4 Mg at 2.12 Å, 1 Fe at 2.44 Å
O ×2 at 0.5000 0.5000 0.7512; neighbours 6 Mg at 2.09–2.13 Å
O ×2 at 0.5000 0.0000 0.0000; neighbours 4 Mg at 2.09–2.18 Å, 2 Al at 2.09 Å
O ×2 at 0.5000 0.0000 0.5000; neighbours 4 Mg at 2.05–2.09 Å, 2 Fe at 2.09 Å
Volume 147.4 Å³ per formula unit, formation energy -44.44 eV per formula unit
Same arrangement of atoms: Mg6CoBiO8, NaMg6MnO8, Mg6CdCoO8, RbMg6YO8

### LiMo2P3O12
Space group P-1 (No. 2), 36 atoms in the conventional cell
Cell: a = 4.789 Å, b = 4.831 Å, c = 20.194 Å, α = 85.63 °, β = 85.76 °, γ = 66.84 °
Li ×2 at 0.9074 0.1383 0.6704; neighbours 4 O at 1.85–2.27 Å
Mo ×1 at 0.0000 0.0000 0.0000; neighbours 6 O at 2.07–2.15 Å
Mo ×2 at 0.9619 0.9644 0.1627; neighbours 6 O at 1.90–2.18 Å
Mo ×1 at 0.0000 0.0000 0.5000; neighbours 6 O at 1.92–2.00 Å
P ×2 at 0.3384 0.3379 0.5766; neighbours 4 O at 1.46–1.57 Å
P ×2 at 0.2992 0.2954 0.2370; neighbours 4 O at 1.46–1.57 Å
P ×2 at 0.6326 0.6283 0.0788; neighbours 4 O at 1.50–1.57 Å
O ×2 at 0.7759 0.3119 0.4367; neighbours 1 P at 1.57 Å, 1 Mo at 1.92 Å
O ×2 at 0.8095 0.3575 0.7691; neighbours 1 P at 1.55 Å, 1 Mo at 2.02 Å, 1 Li at 2.26 Å
O ×2 at 0.8044 0.7982 0.8268; neighbours 1 P at 1.57 Å, 1 Mo at 1.92 Å
O ×2 at 0.3451 0.8309 0.7728; neighbours 1 P at 1.57 Å, 1 Mo at 1.90 Å
O ×2 at 0.8009 0.8203 0.7006; neighbours 1 P at 1.46 Å, 1 Li at 1.85 Å
O ×2 at 0.7240 0.2438 0.9189; neighbours 1 P at 1.57 Å, 2 Mo at 2.15–2.17 Å
O ×2 at 0.2372 0.2295 0.5152; neighbours 1 P at 1.56 Å, 1 Mo at 1.93 Å
O ×2 at 0.2246 0.2514 0.6408; neighbours 1 P at 1.46 Å, 1 Li at 1.85 Å
O ×2 at 0.2682 0.2849 0.8595; neighbours 1 P at 1.51 Å, 1 Mo at 2.02 Å
O ×2 at 0.7416 0.7417 0.0147; neighbours 1 P at 1.50 Å, 1 Mo at 2.07 Å
O ×2 at 0.2470 0.7236 0.9202; neighbours 1 P at 1.56 Å, 2 Mo at 2.14–2.18 Å
O ×2 at 0.6933 0.2154 0.5705; neighbours 1 P at 1.56 Å, 1 Mo at 2.00 Å, 1 Li at 2.27 Å
Volume 213.9 Å³ per formula unit, formation energy -40.27 eV per formula unit

### ThAl2
Space group P6/mmm (No. 191), 3 atoms in the conventional cell
Cell: a = 4.383 Å, c = 4.140 Å
Th ×1 at 0.0000 0.0000 0.0000; neighbours 12 Al at 3.27 Å, 8 Th at 4.14–4.38 Å
Al ×2 at 0.3333 0.6667 0.5000; neighbours 3 Al at 2.53 Å, 6 Th at 3.27 Å
Volume 68.9 Å³ per formula unit, formation energy -1.65 eV per formula unit
Same arrangement of atoms: TbGa2, TbSi2, CeGa2, ThGa2

### Ce2Y2O7
Space group P1 (No. 1), 44 atoms in the conventional cell
Cell: a = 9.260 Å, b = 9.266 Å, c = 9.286 Å, α = 109.38 °, β = 109.33 °, γ = 109.41 °
Ce ×1 at 0.2256 0.2524 0.9932; neighbours 7 O at 2.22–2.40 Å
Ce ×1 at 0.2635 0.7563 0.5110; neighbours 8 O at 2.23–2.48 Å
Ce ×1 at 0.7285 0.2275 0.4748; neighbours 7 O at 2.22–2.43 Å
Ce ×1 at 0.9994 0.2523 0.2525; neighbours 8 O at 2.22–2.69 Å
Ce ×1 at 0.7685 0.5200 0.2787; neighbours 7 O at 2.25–2.37 Å
Ce ×1 at 0.0018 0.0061 0.5070; neighbours 8 O at 2.25–2.42 Å
Ce ×1 at 0.2502 0.9930 0.2445; neighbours 8 O at 2.22–2.55 Å
Ce ×1 at 0.7651 0.7417 0.0145; neighbours 6 O at 2.17–2.33 Å
Y ×1 at 0.7443 0.0260 0.7495; neighbours 7 O at 2.28–2.47 Å
Y ×1 at 0.4986 0.9920 0.9905; neighbours 6 O at 2.22–2.31 Å
Y ×1 at 0.0010 0.5044 0.0220; neighbours 7 O at 2.23–2.38 Å
Y ×1 at 0.0324 0.7775 0.7595; neighbours 6 O at 2.21–2.30 Å
Y ×1 at 0.2588 0.4819 0.7350; neighbours 6 O at 2.21–2.32 Å
Y ×1 at 0.5062 0.2564 0.7289; neighbours 7 O at 2.23–2.39 Å
Y ×1 at 0.4828 0.4804 0.4776; neighbours 7 O at 2.26–2.46 Å
Y ×1 at 0.4955 0.7432 0.2707; neighbours 7 O at 2.27–2.43 Å
O ×1 at 0.2783 0.0359 0.9959; neighbours 2 Y at 2.22–2.30 Å, 2 Ce at 2.22–2.55 Å
O ×1 at 0.2428 0.5131 0.9830; neighbours 3 Y at 2.28–2.43 Å, 1 Ce at 2.40 Å
O ×1 at 0.9925 0.7393 0.9766; neighbours 2 Ce at 2.25–2.42 Å, 2 Y at 2.28–2.37 Å
O ×1 at 0.5026 0.0296 0.7661; neighbours 3 Y at 2.23–2.30 Å, 1 Ce at 2.40 Å
O ×1 at 0.2647 0.2437 0.7620; neighbours 2 Ce at 2.27–2.35 Å, 2 Y at 2.32 Å
O ×1 at 0.9782 0.9916 0.7545; neighbours 2 Y at 2.21–2.28 Å, 2 Ce at 2.32–2.42 Å
O ×1 at 0.5244 0.5288 0.7591; neighbours 1 Ce at 2.23 Å, 3 Y at 2.27–2.39 Å
O ×1 at 0.2571 0.7312 0.7669; neighbours 3 Y at 2.23–2.27 Å, 1 Ce at 2.48 Å
O ×1 at 0.7740 0.2845 0.7425; neighbours 1 Ce at 2.22 Å, 3 Y at 2.31–2.36 Å
O ×1 at 0.2444 0.4866 0.4872; neighbours 2 Ce at 2.22–2.37 Å, 2 Y at 2.26–2.28 Å
O ×1 at 0.0146 0.7687 0.5104; neighbours 1 Y at 2.24 Å, 3 Ce at 2.25–2.34 Å
O ×1 at 0.4908 0.2365 0.4748; neighbours 2 Ce at 2.22 Å, 2 Y at 2.26–2.28 Å
O ×1 at 0.5180 0.7509 0.5241; neighbours 3 Y at 2.27–2.30 Å, 1 Ce at 2.34 Å
O ×1 at 0.2494 0.0031 0.4905; neighbours 3 Ce at 2.26–2.40 Å, 1 Y at 2.33 Å
O ×1 at 0.2321 0.2365 0.2365; neighbours 3 Ce at 2.26–2.34 Å, 1 Y at 2.29 Å
O ×1 at 0.9968 0.2633 0.5128; neighbours 1 Y at 2.21 Å, 3 Ce at 2.28–2.39 Å
O ×1 at 0.7767 0.5210 0.5368; neighbours 2 Y at 2.30–2.46 Å, 2 Ce at 2.37–2.43 Å
O ×1 at 0.2515 0.7505 0.2650; neighbours 2 Ce at 2.23–2.32 Å, 2 Y at 2.27–2.30 Å
O ×1 at 0.7295 0.2493 0.2281; neighbours 1 Y at 2.26 Å, 3 Ce at 2.27–2.42 Å
O ×1 at 0.4959 0.4750 0.2316; neighbours 2 Ce at 2.28–2.30 Å, 2 Y at 2.31–2.39 Å
O ×1 at 0.9991 0.9989 0.2548; neighbours 4 Ce at 2.28–2.38 Å
O ×1 at 0.7468 0.0027 0.4982; neighbours 2 Ce at 2.22–2.32 Å, 2 Y at 2.28–2.31 Å
O ×1 at 0.7389 0.7529 0.2441; neighbours 3 Ce at 2.20–2.42 Å, 1 Y at 2.32 Å
O ×1 at 0.4917 0.9676 0.2222; neighbours 2 Y at 2.26–2.28 Å, 2 Ce at 2.33–2.39 Å
O ×1 at 0.0056 0.5103 0.2711; neighbours 3 Ce at 2.25–2.32 Å, 1 Y at 2.28 Å
O ×1 at 0.9876 0.2552 0.0085; neighbours 2 Y at 2.23–2.28 Å, 2 Ce at 2.24–2.26 Å
O ×1 at 0.7337 0.4809 0.0134; neighbours 2 Ce at 2.26–2.33 Å, 2 Y at 2.35–2.38 Å
O ×1 at 0.7236 0.9449 0.9733; neighbours 2 Ce at 2.17–2.69 Å, 2 Y at 2.31–2.47 Å
Volume 153.9 Å³ per formula unit, formation energy -42.23 eV per formula unit